## Relaxed crystal structures (computed, machine-learned potential, ±3 kJ/mol per atom)

BaSrEuWO6
Space group F-43m (No. 216), 40 atoms in the conventional cell
Cell: a = 8.506 Å
Ba ×4 at 0.5000 0.5000 0.5000; neighbours 12 O at 3.01 Å
Sr ×4 at 0.7500 0.2500 0.2500; neighbours 6 O at 2.34 Å
Eu ×4 at 0.0000 0.0000 0.0000; neighbours 12 O at 3.01 Å
W ×4 at 0.2500 0.7500 0.7500; neighbours 6 O at 1.91 Å
O ×24 at 0.2500 0.7500 0.9747; neighbours 1 W at 1.91 Å, 1 Sr at 2.34 Å, 2 Eu at 3.01 Å, 2 Ba at 3.01 Å
Volume 153.8 Å³ per formula unit, formation energy -2811 kJ/mol
Same arrangement of atoms: KCoLaWO6, BaEuYCrO6, BaTbEuSbO6, BaCaYNbO6

Na3Li3Fe2C2P2O14
Space group P1 (No. 1), 52 atoms in the conventional cell
Cell: a = 6.514 Å, b = 8.548 Å, c = 10.110 Å, α = 94.03 °, β = 90.06 °, γ = 90.11 °
Na ×1 at 0.2661 0.0820 0.1205; neighbours 5 O at 2.17–2.42 Å
Na ×1 at 0.9993 0.2673 0.3666; neighbours 7 O at 2.27–2.89 Å
Na ×1 at 0.0094 0.2577 0.8715; neighbours 7 O at 2.28–2.90 Å
Na ×1 at 0.4890 0.2561 0.8633; neighbours 7 O at 2.26–2.92 Å
Na ×1 at 0.5086 0.7373 0.1318; neighbours 7 O at 2.32–2.99 Å
Na ×1 at 0.5101 0.7374 0.6302; neighbours 7 O at 2.29–2.77 Å
Li ×1 at 0.2472 0.1049 0.5958; neighbours 4 O at 1.94–2.15 Å
Li ×1 at 0.4702 0.2932 0.3814; neighbours 5 O at 1.99–2.46 Å
Li ×1 at 0.9679 0.7165 0.1241; neighbours 4 O at 2.03–2.08 Å
Li ×1 at 0.9873 0.7241 0.6310; neighbours 5 O at 2.02–2.18 Å
Li ×1 at 0.7652 0.9001 0.3894; neighbours 4 O at 1.93–2.16 Å
Li ×1 at 0.7661 0.8984 0.8897; neighbours 4 O at 1.97–2.26 Å
Fe ×1 at 0.7421 0.3436 0.1102; neighbours 6 O at 2.05–2.42 Å
Fe ×1 at 0.7493 0.3390 0.6082; neighbours 6 O at 2.06–2.42 Å
Fe ×1 at 0.2448 0.6688 0.3936; neighbours 6 O at 2.07–2.22 Å
Fe ×1 at 0.2381 0.6580 0.8919; neighbours 6 O at 2.08–2.23 Å
P ×1 at 0.2435 0.4188 0.1444; neighbours 4 O at 1.53 Å
P ×1 at 0.2457 0.4110 0.6381; neighbours 4 O at 1.52–1.55 Å
P ×1 at 0.7478 0.5937 0.3610; neighbours 4 O at 1.53–1.55 Å
P ×1 at 0.7506 0.5901 0.8614; neighbours 4 O at 1.52–1.55 Å
C ×1 at 0.7546 0.0425 0.1529; neighbours 3 O at 1.28 Å
C ×1 at 0.7664 0.0380 0.6517; neighbours 3 O at 1.28 Å
C ×1 at 0.2656 0.9656 0.3619; neighbours 3 O at 1.28–1.29 Å
C ×1 at 0.2378 0.9406 0.8262; neighbours 3 O at 1.28 Å
O ×1 at 0.2816 0.1121 0.3460; neighbours 1 C at 1.28 Å, 1 Li at 1.99 Å, 2 Na at 2.27 Å
O ×1 at 0.2456 0.0788 0.7863; neighbours 1 C at 1.28 Å, 1 Li at 1.95 Å, 2 Na at 2.29 Å
O ×1 at 0.7461 0.0703 0.0293; neighbours 1 C at 1.29 Å, 1 Li at 1.97 Å, 1 Fe at 2.42 Å, 2 Na at 2.90–2.92 Å
O ×1 at 0.7667 0.0658 0.5289; neighbours 1 C at 1.28 Å, 1 Li at 1.93 Å, 1 Fe at 2.42 Å, 1 Na at 2.89 Å
O ×1 at 0.7331 0.1585 0.2405; neighbours 1 C at 1.29 Å, 1 Fe at 2.13 Å, 1 Na at 2.31 Å, 1 Li at 2.46 Å
O ×1 at 0.7512 0.1558 0.7387; neighbours 1 C at 1.29 Å, 1 Fe at 2.12 Å, 2 Na at 2.26–2.28 Å
O ×1 at 0.0572 0.3119 0.1095; neighbours 1 P at 1.54 Å, 1 Fe at 2.07 Å, 3 Na at 2.40–2.68 Å
O ×1 at 0.4304 0.3265 0.0884; neighbours 1 P at 1.54 Å, 1 Fe at 2.05 Å, 2 Na at 2.34–2.39 Å
O ×1 at 0.0618 0.3054 0.5951; neighbours 1 P at 1.54 Å, 1 Fe at 2.06 Å, 1 Li at 2.10 Å, 2 Na at 2.35–2.87 Å
O ×1 at 0.4350 0.3120 0.5915; neighbours 1 P at 1.55 Å, 1 Fe at 2.07 Å, 2 Li at 2.13–2.15 Å, 1 Na at 2.84 Å
O ×1 at 0.2649 0.4433 0.2965; neighbours 1 P at 1.54 Å, 1 Li at 2.08 Å, 1 Fe at 2.11 Å, 1 Na at 2.43 Å
O ×1 at 0.7267 0.4350 0.4201; neighbours 1 P at 1.53 Å, 1 Li at 2.08 Å, 1 Fe at 2.13 Å, 1 Na at 2.32 Å
O ×1 at 0.2492 0.4373 0.7903; neighbours 1 P at 1.54 Å, 1 Fe at 2.09 Å, 2 Na at 2.36–2.38 Å
O ×1 at 0.7475 0.4325 0.9223; neighbours 1 P at 1.52 Å, 1 Fe at 2.09 Å, 2 Na at 2.30 Å
O ×1 at 0.2240 0.5787 0.0867; neighbours 1 P at 1.53 Å, 1 Li at 2.06 Å, 1 Fe at 2.13 Å, 1 Na at 2.32 Å
O ×1 at 0.7722 0.5676 0.2091; neighbours 1 P at 1.54 Å, 1 Li at 2.03 Å, 1 Fe at 2.11 Å, 1 Na at 2.41 Å
O ×1 at 0.2400 0.5672 0.5757; neighbours 1 P at 1.52 Å, 1 Fe at 2.09 Å, 1 Li at 2.17 Å, 1 Na at 2.32 Å
O ×1 at 0.7791 0.5636 0.7098; neighbours 1 P at 1.54 Å, 1 Fe at 2.12 Å, 1 Li at 2.12 Å, 1 Na at 2.47 Å
O ×1 at 0.5616 0.7005 0.3927; neighbours 1 P at 1.54 Å, 1 Fe at 2.08 Å, 1 Li at 2.16 Å, 2 Na at 2.42–2.70 Å
O ×1 at 0.9314 0.6910 0.4186; neighbours 1 P at 1.55 Å, 1 Fe at 2.07 Å, 2 Li at 2.13–2.18 Å
O ×1 at 0.5556 0.6878 0.8923; neighbours 1 P at 1.54 Å, 1 Fe at 2.08 Å, 1 Li at 2.26 Å, 2 Na at 2.45–2.73 Å
O ×1 at 0.9245 0.6962 0.9219; neighbours 1 P at 1.55 Å, 2 Li at 2.06 Å, 1 Fe at 2.09 Å
O ×1 at 0.2515 0.8648 0.2607; neighbours 1 C at 1.29 Å, 1 Fe at 2.22 Å, 2 Na at 2.35–2.42 Å
O ×1 at 0.2177 0.8202 0.7430; neighbours 1 C at 1.29 Å, 1 Li at 2.02 Å, 1 Fe at 2.12 Å, 1 Na at 2.31 Å
O ×1 at 0.2601 0.9152 0.4784; neighbours 1 C at 1.28 Å, 1 Li at 1.94 Å, 1 Fe at 2.22 Å, 1 Na at 2.77 Å
O ×1 at 0.2511 0.9146 0.9493; neighbours 1 C at 1.28 Å, 2 Na at 2.17–2.99 Å, 1 Fe at 2.23 Å
O ×1 at 0.7825 0.9039 0.1902; neighbours 1 C at 1.28 Å, 2 Li at 2.02–2.08 Å, 1 Na at 2.33 Å
O ×1 at 0.7787 0.8994 0.6913; neighbours 1 C at 1.28 Å, 2 Li at 2.01–2.08 Å, 1 Na at 2.29 Å
Volume 280.8 Å³ per formula unit, formation energy -5511 kJ/mol